Crystal structures (calculated, ±3 kJ/mol per atom)

### CoSmB5O10
Space group P2_1/c (No. 14), 68 atoms in the conventional cell
Cell: a = 8.599 Å, b = 7.581 Å, c = 12.365 Å, β = 130.79 °
Sm ×4 at 0.0532 0.6845 0.7364; neighbours 10 O at 2.29–2.87 Å
Co ×4 at 0.5286 0.9082 0.6283; neighbours 6 O at 2.05–2.27 Å
B ×4 at 0.3484 0.4222 0.2618; neighbours 4 O at 1.45–1.48 Å
B ×4 at 0.4822 0.8129 0.9133; neighbours 3 O at 1.36 Å
B ×4 at 0.1545 0.0966 0.4998; neighbours 3 O at 1.34–1.39 Å
B ×4 at 0.9099 0.6732 0.3928; neighbours 4 O at 1.45–1.48 Å
B ×4 at 0.7272 0.4671 0.4472; neighbours 4 O at 1.44–1.50 Å
O ×4 at 0.7942 0.7853 0.2636; neighbours 2 B at 1.47 Å, 1 Co at 2.27 Å, 1 Sm at 2.47 Å
O ×4 at 0.5718 0.3487 0.0706; neighbours 1 B at 1.37 Å, 2 Co at 2.05–2.10 Å, 1 Sm at 2.47 Å
O ×4 at 0.8844 0.5464 0.1199; neighbours 1 B at 1.34 Å, 2 Sm at 2.29–2.37 Å
O ×4 at 0.3162 0.4660 0.1316; neighbours 2 B at 1.36–1.48 Å, 1 Co at 2.09 Å
O ×4 at 0.3182 0.5862 0.3077; neighbours 2 B at 1.37–1.46 Å, 1 Sm at 2.52 Å
O ×4 at 0.5530 0.3495 0.3686; neighbours 2 B at 1.44 Å, 1 Co at 2.08 Å
O ×4 at 0.7714 0.5239 0.3547; neighbours 2 B at 1.48 Å, 1 Co at 2.20 Å, 1 Sm at 2.87 Å
O ×4 at 0.0896 0.6077 0.4149; neighbours 2 B at 1.47–1.48 Å, 2 Sm at 2.56–2.63 Å
O ×4 at 0.6783 0.8725 0.9914; neighbours 2 B at 1.36–1.50 Å, 1 Sm at 2.64 Å
O ×4 at 0.9738 0.7757 0.5152; neighbours 2 B at 1.39–1.45 Å, 1 Sm at 2.45 Å
Volume 152.6 Å³ per formula unit, formation energy -4588 kJ/mol

### LiAlCrO4
Space group P2_12_12_1 (No. 19), 28 atoms in the conventional cell
Cell: a = 2.846 Å, b = 9.279 Å, c = 9.834 Å
Li ×4 at 0.9816 0.8467 0.1367; neighbours 4 O at 1.89–2.18 Å
Al ×4 at 0.9877 0.7490 0.6270; neighbours 6 O at 1.86–1.94 Å
Cr ×4 at 0.4681 0.4713 0.6449; neighbours 6 O at 1.76–2.02 Å
O ×4 at 0.9894 0.8542 0.4647; neighbours 3 Al at 1.87–1.94 Å, 1 Cr at 1.95 Å
O ×4 at 0.9860 0.8888 0.9482; neighbours 2 Cr at 1.76–1.96 Å, 1 Li at 1.89 Å
O ×4 at 0.4874 0.8320 0.7196; neighbours 2 Al at 1.86 Å, 1 Cr at 1.86 Å, 1 Li at 2.18 Å
O ×4 at 0.4802 0.9169 0.2590; neighbours 1 Al at 1.90 Å, 2 Li at 1.97 Å, 2 Cr at 1.97–2.02 Å
Volume 64.9 Å³ per formula unit, formation energy -1757 kJ/mol

---

Crystal structure (±0.03 eV/atom)

As2O3
Space group Fd-3m (No. 227), 80 atoms in the conventional cell, origin choice 2
Cell: a = 10.955 Å
As ×32 at 0.7290 0.7290 0.7290; neighbours 3 O at 1.79 Å
O ×48 at 0.1250 0.8004 0.1250; neighbours 2 As at 1.79 Å
Volume 82.2 Å³ per formula unit, formation energy -1.379 eV/atom